# Crystal structures (computed, ±1.2 kcal/mol per atom)

SnC
Space group F-43m (No. 216), 8 atoms in the conventional cell
Cell: a = 5.015 Å
Sn ×4 at 0.7500 0.2500 0.7500; neighbours 4 C at 2.17 Å
C ×4 at 0.0000 0.5000 0.5000; neighbours 4 Sn at 2.17 Å
Volume 31.5 Å³ per formula unit, formation energy 30 kcal/mol
Same arrangement of atoms: GeC, VN, MnN, CuN

BiP4O12
Space group P2_1/c (No. 14), 68 atoms in the conventional cell
Cell: a = 7.171 Å, b = 9.072 Å, c = 16.044 Å, β = 112.14 °
Bi ×4 at 0.7858 0.6499 0.8412; neighbours 7 O at 2.24–2.59 Å
P ×4 at 0.8272 0.5448 0.2192; neighbours 4 O at 1.47–1.60 Å
P ×4 at 0.8971 0.2293 0.4319; neighbours 4 O at 1.47–1.63 Å
P ×4 at 0.3166 0.3051 0.9520; neighbours 4 O at 1.47–1.57 Å
P ×4 at 0.6261 0.4705 0.3393; neighbours 4 O at 1.48–1.62 Å
O ×4 at 0.2296 0.6244 0.1358; neighbours 1 P at 1.47 Å, 1 Bi at 2.52 Å
O ×4 at 0.3175 0.5515 0.7484; neighbours 2 P at 1.59–1.62 Å
O ×4 at 0.9642 0.4477 0.1957; neighbours 1 P at 1.47 Å, 1 Bi at 2.27 Å
O ×4 at 0.3371 0.3911 0.8720; neighbours 2 P at 1.56–1.60 Å
O ×4 at 0.9552 0.1938 0.5292; neighbours 1 P at 1.49 Å, 1 Bi at 2.24 Å
O ×4 at 0.1928 0.8910 0.0834; neighbours 2 P at 1.58 Å
O ×4 at 0.9155 0.8326 0.7834; neighbours 1 P at 1.49 Å, 1 Bi at 2.26 Å
O ×4 at 0.5658 0.6121 0.6823; neighbours 1 P at 1.49 Å, 1 Bi at 2.46 Å
O ×4 at 0.6358 0.8718 0.8643; neighbours 1 P at 1.48 Å, 1 Bi at 2.38 Å
O ×4 at 0.4753 0.1794 0.9746; neighbours 1 P at 1.55 Å
O ×4 at 0.3582 0.3914 0.0347; neighbours 1 P at 1.47 Å, 1 Bi at 2.59 Å
O ×4 at 0.9004 0.7630 0.0875; neighbours 2 P at 1.57–1.63 Å
Volume 241.7 Å³ per formula unit, formation energy -812 kcal/mol